## Relaxed crystal structure (computed, ±0.03 eV per atom)

Na2BaAl4Si4O16
Space group Iba2 (No. 45), 108 atoms in the conventional cell
Cell: a = 8.488 Å, b = 9.952 Å, c = 16.718 Å
Ba ×4 at 0.0000 0.0000 0.3458; neighbours 10 O at 2.74–2.96 Å
Na ×8 at 0.0388 0.8245 0.0956; neighbours 6 O at 2.36–2.70 Å
Al ×8 at 0.4289 0.1871 0.4371; neighbours 4 O at 1.73–1.75 Å
Al ×8 at 0.7780 0.4465 0.1889; neighbours 4 O at 1.72–1.75 Å
Si ×8 at 0.9222 0.6941 0.2539; neighbours 4 O at 1.61–1.63 Å
Si ×8 at 0.2652 0.0581 0.0029; neighbours 4 O at 1.60–1.63 Å
O ×8 at 0.1216 0.8491 0.4696; neighbours 1 Si at 1.63 Å, 1 Al at 1.75 Å, 1 Na at 2.52 Å, 1 Ba at 2.76 Å
O ×8 at 0.8732 0.8452 0.2264; neighbours 1 Si at 1.63 Å, 1 Al at 1.75 Å, 1 Na at 2.61 Å, 1 Ba at 2.74 Å
O ×8 at 0.4496 0.1461 0.1885; neighbours 1 Si at 1.62 Å, 1 Al at 1.72 Å, 1 Na at 2.36 Å
O ×8 at 0.7751 0.4291 0.4436; neighbours 1 Si at 1.62 Å, 1 Al at 1.75 Å, 1 Ba at 2.94 Å
O ×8 at 0.7765 0.5883 0.2511; neighbours 1 Si at 1.62 Å, 1 Al at 1.75 Å, 1 Ba at 2.96 Å
O ×8 at 0.5750 0.8561 0.0054; neighbours 1 Si at 1.60 Å, 1 Al at 1.74 Å, 1 Na at 2.37 Å
O ×8 at 0.7142 0.4893 0.0924; neighbours 1 Si at 1.63 Å, 1 Al at 1.75 Å, 2 Na at 2.38–2.70 Å
O ×8 at 0.5036 0.2104 0.3420; neighbours 1 Si at 1.61 Å, 1 Al at 1.73 Å, 1 Ba at 2.88 Å
Volume 353.1 Å³ per formula unit, formation energy -88.73 eV per formula unit